Relaxed crystal structure (computed, from a machine-learned potential, ±0.03 eV/atom)

KAlSiO4
Space group P6_3 (No. 173), 168 atoms in the conventional cell
Cell: a = 18.006 Å, c = 8.415 Å
K ×6; neighbours 10 O at 2.66–3.45 Å
K ×2; neighbours 12 O at 2.83–3.38 Å
K ×6; neighbours 10 O at 2.66–3.52 Å
K ×6; neighbours 9 O at 2.72–3.45 Å
K ×2; neighbours 12 O at 2.84–3.40 Å
K ×2; neighbours 12 O at 2.85–3.36 Å
Al ×6; neighbours 4 O at 1.74 Å
Al ×6; neighbours 4 O at 1.74 Å
Al ×6; neighbours 4 O at 1.74–1.75 Å
Al ×6; neighbours 4 O at 1.71–1.75 Å
Si ×6; neighbours 4 O at 1.59–1.63 Å
Si ×6; neighbours 4 O at 1.62 Å
Si ×6; neighbours 4 O at 1.62 Å
Si ×6; neighbours 4 O at 1.62 Å
O ×6; neighbours 1 Si at 1.62 Å, 1 Al at 1.74 Å, 2 K at 2.74–3.04 Å
O ×6; neighbours 1 Si at 1.62 Å, 1 Al at 1.75 Å, 3 K at 2.66–3.43 Å
O ×6; neighbours 1 Si at 1.62 Å, 1 Al at 1.75 Å, 3 K at 2.75–3.38 Å
O ×6; neighbours 1 Si at 1.63 Å, 1 Al at 1.75 Å, 3 K at 2.72–3.52 Å
O ×6; neighbours 1 Si at 1.62 Å, 1 Al at 1.74 Å, 2 K at 2.83–3.05 Å
O ×6; neighbours 1 Si at 1.59 Å, 1 Al at 1.71 Å, 2 K at 3.29–3.45 Å
O ×6; neighbours 1 Si at 1.62 Å, 1 Al at 1.74 Å, 3 K at 2.74–3.47 Å
O ×6; neighbours 1 Si at 1.62 Å, 1 Al at 1.74 Å, 2 K at 2.84–3.06 Å
O ×6; neighbours 1 Si at 1.63 Å, 1 Al at 1.75 Å, 3 K at 2.66–3.43 Å
O ×6; neighbours 1 Si at 1.62 Å, 1 Al at 1.74 Å, 2 K at 2.85–3.04 Å
O ×6; neighbours 1 Si at 1.62 Å, 1 Al at 1.74 Å, 2 K at 2.75–3.01 Å
O ×6; neighbours 1 Si at 1.63 Å, 1 Al at 1.75 Å, 3 K at 2.72–3.43 Å
O ×6; neighbours 1 Si at 1.63 Å, 1 Al at 1.75 Å, 3 K at 2.69–3.45 Å
O ×6; neighbours 1 Si at 1.62 Å, 1 Al at 1.74 Å, 2 K at 2.75–3.02 Å
O ×6; neighbours 1 Si at 1.62 Å, 1 Al at 1.74 Å, 3 K at 2.74–3.41 Å
O ×6; neighbours 1 Si at 1.62 Å, 1 Al at 1.74 Å, 3 K at 2.73–3.41 Å
Volume 98.5 Å³ per formula unit, formation energy -3.173 eV/atom

Relaxed crystal structure (±0.05 eV per atom)

### KAl2H4P2O11
Space group P2_12_12_1 (No. 19), 80 atoms in the conventional cell
Cell: a = 9.192 Å, b = 9.611 Å, c = 9.760 Å
K ×4 at 0.7370 0.4480 0.3482; neighbours 10 O at 2.74–3.26 Å
Al ×4 at 0.5868 0.2409 0.6493; neighbours 5 O at 1.76–1.92 Å
Al ×4 at 0.6398 0.0041 0.1958; neighbours 6 O at 1.83–1.98 Å
P ×4 at 0.5830 0.0265 0.8757; neighbours 4 O at 1.52–1.57 Å
P ×4 at 0.5838 0.6957 0.1357; neighbours 4 O at 1.51–1.54 Å
H ×4 at 0.4635 0.9123 0.4394; neighbours 1 O at 0.97 Å
H ×4 at 0.5576 0.3054 0.9421; neighbours 1 O at 0.97 Å
H ×4 at 0.6688 0.8122 0.6806; neighbours 1 O at 0.97 Å
H ×4 at 0.6896 0.2538 0.1101; neighbours 1 O at 0.99 Å
O ×4 at 0.5054 0.9056 0.8047; neighbours 1 P at 1.53 Å, 1 Al at 1.85 Å, 1 K at 3.21 Å
O ×4 at 0.5147 0.5719 0.2066; neighbours 1 P at 1.52 Å, 1 Al at 1.83 Å, 1 K at 2.74 Å
O ×4 at 0.5260 0.1651 0.8096; neighbours 1 P at 1.57 Å, 1 Al at 1.81 Å, 1 K at 3.26 Å
O ×4 at 0.5327 0.7052 0.9872; neighbours 1 P at 1.53 Å, 1 Al at 1.76 Å, 1 K at 2.91 Å
O ×4 at 0.5477 0.0336 0.0277; neighbours 1 P at 1.52 Å, 1 Al at 1.87 Å, 1 K at 3.00 Å
O ×4 at 0.5527 0.8292 0.2125; neighbours 1 P at 1.51 Å, 1 Al at 1.87 Å, 1 K at 2.96 Å
O ×4 at 0.6094 0.3654 0.0056; neighbours 2 H at 0.97 Å, 1 K at 2.75 Å
O ×4 at 0.6875 0.0691 0.6191; neighbours 2 Al at 1.89–1.92 Å
O ×4 at 0.7260 0.1924 0.1840; neighbours 2 H at 0.97–0.99 Å, 1 Al at 1.98 Å, 1 K at 2.93 Å
O ×4 at 0.7481 0.6628 0.1291; neighbours 1 P at 1.54 Å, 1 Al at 1.79 Å, 2 K at 2.95–2.97 Å
O ×4 at 0.7468 0.0180 0.8532; neighbours 1 P at 1.52 Å, 1 Al at 1.87 Å
Volume 215.6 Å³ per formula unit, formation energy -45.73 eV per formula unit

Crystal structures of K3AlF6 (±1.5 kcal/mol)

a) P-1, 148.3 Å³ per formula unit, energy above the lowest 0.0 kcal/mol; a = 8.462 Å, b = 10.252 Å, c = 10.265 Å, α = 80.9 °, β = 66.0 °, γ = 65.8 °
   K: 6 to 12 F at 2.44–3.37 Å
   Al: 6 F at 1.78–1.82 Å
   F: 1 Al at 1.78–1.82 Å, 3 to 5 K at 2.44–3.37 Å
b) Fm-3m, 153.5 Å³ per formula unit, energy above the lowest 5.0 kcal/mol; a = 8.499 Å
   K: 6 to 12 F at 2.45–3.02 Å
   Al: 6 F at 1.80 Å
   F: 1 Al at 1.80 Å, 5 K at 2.45–3.02 Å

Crystal structures of KAl3Si3O12 (±7 meV/atom)

1) Cc, 237.1 Å³ per formula unit, relative energy 0 meV/atom
   K: 11 O at 2.67–3.48 Å
   Al: 4 to 6 O at 1.72–1.99 Å
   Si: 4 O at 1.59–1.66 Å
   O: 0 to 2 Si at 1.59–1.66 Å, 0 to 3 Al at 1.72–1.99 Å, 0 to 2 K at 2.67–3.48 Å, 0 to 1 O at 1.57 Å
2) P3_1, 237.2 Å³ per formula unit, relative energy 0 meV/atom
   K: 11 O at 2.67–3.43 Å
   Al: 4 to 6 O at 1.72–2.00 Å
   Si: 4 O at 1.59–1.66 Å
   O: 0 to 1 O at 1.57 Å, 0 to 3 Al at 1.72–2.00 Å, 0 to 2 Si at 1.59–1.66 Å, 0 to 2 K at 2.67–3.43 Å